Crystal structure (calculated, ±1.2 kcal/mol per atom)

Fe3H4O2F8
Space group C2/m (No. 12), 34 atoms in the conventional cell
Cell: a = 7.505 Å, b = 7.388 Å, c = 7.323 Å, β = 117.09 °
Fe ×2 at 0.5000 0.5000 0.0000; neighbours 4 F at 2.05 Å, 2 O at 2.08 Å
Fe ×4 at 0.2500 0.7500 0.5000; neighbours 6 F at 1.92 Å
H ×8 at 0.2879 0.1051 0.8926; neighbours 1 O at 0.97 Å
O ×4 at 0.2483 0.0000 0.9446; neighbours 2 H at 0.97 Å, 1 Fe at 2.08 Å
F ×8 at 0.6363 0.2984 0.2099; neighbours 2 Fe at 1.93–2.05 Å
F ×4 at 0.3277 0.0000 0.5628; neighbours 2 Fe at 1.93 Å
F ×4 at 0.5000 0.6945 0.5000; neighbours 2 Fe at 1.92 Å
Volume 180.7 Å³ per formula unit, formation energy -812 kcal/mol